# Relaxed crystal structures (calculated, ±1.5 kcal/mol per atom)

Sc2CoPt
Space group P4/mmm (No. 123), 4 atoms in the conventional cell
Cell: a = 4.492 Å, c = 3.278 Å
Sc ×2 at 0.5000 0.0000 0.5000; neighbours 4 Co at 2.78 Å, 4 Pt at 2.78 Å, 6 Sc at 3.18–3.28 Å
Co ×1 at 0.5000 0.5000 0.0000; neighbours 8 Sc at 2.78 Å, 4 Pt at 3.18 Å, 2 Co at 3.28 Å
Pt ×1 at 0.0000 0.0000 0.0000; neighbours 8 Sc at 2.78 Å, 4 Co at 3.18 Å, 2 Pt at 3.28 Å
Volume 66.1 Å³ per formula unit, formation energy -75 kcal/mol

---

Co3Pt3Ta12Se32
Space group Cm (No. 8), 100 atoms in the conventional cell
Cell: a = 13.123 Å, b = 3.432 Å, c = 47.392 Å, β = 90.63 °
Ta ×2 at 0.0854 0.5000 0.6170; neighbours 6 Se at 2.55–2.75 Å
Ta ×2 at 0.0819 0.0000 0.1183; neighbours 6 Se at 2.51–2.62 Å
Ta ×2 at 0.4162 0.5000 0.8823; neighbours 6 Se at 2.51–2.63 Å
Ta ×2 at 0.4169 0.0000 0.3812; neighbours 6 Se at 2.51–2.62 Å
Ta ×2 at 0.4595 0.0000 0.9446; neighbours 6 Se at 2.59–2.61 Å
Ta ×2 at 0.4593 0.5000 0.4443; neighbours 6 Se at 2.58–2.61 Å
Ta ×2 at 0.0401 0.0000 0.5559; neighbours 6 Se at 2.58 Å
Ta ×2 at 0.0391 0.5000 0.0557; neighbours 6 Se at 2.59–2.61 Å
Ta ×2 at 0.0552 0.5000 0.7169; neighbours 6 Se at 2.55–2.66 Å
Ta ×2 at 0.0535 0.0000 0.2152; neighbours 6 Se at 2.52–2.69 Å, 2 Co at 2.85 Å
Ta ×2 at 0.4444 0.5000 0.7855; neighbours 6 Se at 2.51–2.70 Å, 2 Co at 2.84 Å
Ta ×2 at 0.4465 0.0000 0.2844; neighbours 6 Se at 2.52–2.68 Å, 2 Co at 2.86 Å
Co ×2 at 0.1107 0.5000 0.1699; neighbours 5 Se at 2.38–2.42 Å, 2 Ta at 2.85 Å
Co ×2 at 0.3876 0.0000 0.8304; neighbours 5 Se at 2.38–2.42 Å, 2 Ta at 2.84 Å
Co ×2 at 0.3887 0.5000 0.3297; neighbours 5 Se at 2.38–2.42 Å, 2 Ta at 2.86 Å
Pt ×2 at 0.4994 0.5000 0.0002; neighbours 4 Se at 2.43 Å
Pt ×2 at 0.4985 0.0000 0.4992; neighbours 4 Se at 2.43 Å
Pt ×2 at 0.1178 0.0000 0.6689; neighbours 5 Se at 2.46–2.55 Å
Se ×2 at 0.4452 0.5000 0.6035; neighbours 3 Ta at 2.59 Å
Se ×2 at 0.4433 0.0000 0.1034; neighbours 3 Ta at 2.59 Å
Se ×2 at 0.0551 0.5000 0.8969; neighbours 3 Ta at 2.59 Å
Se ×2 at 0.0551 0.0000 0.3964; neighbours 3 Ta at 2.59 Å
Se ×2 at 0.3035 0.0000 0.7855; neighbours 1 Co at 2.39 Å, 2 Ta at 2.52 Å
Se ×2 at 0.3053 0.5000 0.2848; neighbours 1 Co at 2.38 Å, 2 Ta at 2.53 Å
Se ×2 at 0.1985 0.0000 0.7181; neighbours 2 Ta at 2.55 Å, 1 Pt at 2.55 Å
Se ×2 at 0.1946 0.5000 0.2147; neighbours 1 Co at 2.38 Å, 2 Ta at 2.53 Å
Se ×2 at 0.4773 0.0000 0.6664; neighbours 2 Pt at 2.52 Å, 2 Ta at 2.59–2.75 Å
Se ×2 at 0.4811 0.5000 0.1658; neighbours 2 Co at 2.42 Å, 2 Ta at 2.52–2.62 Å
Se ×2 at 0.0173 0.0000 0.8346; neighbours 2 Co at 2.42 Å, 2 Ta at 2.51–2.63 Å
Se ×2 at 0.0183 0.5000 0.3339; neighbours 2 Co at 2.42 Å, 2 Ta at 2.52–2.62 Å
Se ×2 at 0.0854 0.5000 0.7724; neighbours 3 Ta at 2.60–2.66 Å
Se ×2 at 0.0869 0.0000 0.2712; neighbours 3 Ta at 2.60–2.69 Å
Se ×2 at 0.4146 0.5000 0.7291; neighbours 3 Ta at 2.59–2.70 Å
Se ×2 at 0.4131 0.0000 0.2285; neighbours 3 Ta at 2.60–2.68 Å
Se ×2 at 0.2755 0.5000 0.8460; neighbours 2 Co at 2.38 Å, 1 Ta at 2.51 Å
Se ×2 at 0.2760 0.0000 0.3451; neighbours 2 Co at 2.38 Å, 1 Ta at 2.51 Å
Se ×2 at 0.2361 0.5000 0.6516; neighbours 2 Pt at 2.46 Å, 1 Ta at 2.55 Å
Se ×2 at 0.2231 0.0000 0.1545; neighbours 2 Co at 2.38 Å, 1 Ta at 2.51 Å
Se ×2 at 0.1953 0.0000 0.5899; neighbours 3 Ta at 2.58 Å
Se ×2 at 0.1923 0.5000 0.0913; neighbours 3 Ta at 2.59–2.61 Å
Se ×2 at 0.3058 0.0000 0.9092; neighbours 3 Ta at 2.59–2.61 Å
Se ×2 at 0.3067 0.5000 0.4084; neighbours 3 Ta at 2.59–2.61 Å
Se ×2 at 0.1514 0.5000 0.5290; neighbours 1 Pt at 2.44 Å, 2 Ta at 2.60 Å
Se ×2 at 0.1528 0.0000 0.0299; neighbours 1 Pt at 2.44 Å, 2 Ta at 2.59 Å
Se ×2 at 0.3461 0.5000 0.9706; neighbours 1 Pt at 2.44 Å, 2 Ta at 2.59 Å
Se ×2 at 0.3448 0.0000 0.4698; neighbours 1 Pt at 2.44 Å, 2 Ta at 2.59 Å
Se ×2 at 0.3999 0.0000 0.5424; neighbours 1 Pt at 2.43 Å, 2 Ta at 2.59 Å
Se ×2 at 0.3986 0.5000 0.0430; neighbours 1 Pt at 2.43 Å, 2 Ta at 2.59 Å
Se ×2 at 0.1000 0.0000 0.9574; neighbours 1 Pt at 2.43 Å, 2 Ta at 2.59 Å
Se ×2 at 0.1000 0.5000 0.4566; neighbours 1 Pt at 2.43 Å, 2 Ta at 2.58 Å
Volume 1067.2 Å³ per formula unit, formation energy -940 kcal/mol

---

PuCo2
Space group Fd-3m (No. 227), 24 atoms in the conventional cell, origin choice 2
Cell: a = 7.061 Å
Pu ×8 at 0.8750 0.3750 0.8750; neighbours 12 Co at 2.93 Å, 4 Pu at 3.06 Å
Co ×16 at 0.5000 0.5000 0.0000; neighbours 6 Co at 2.50 Å, 6 Pu at 2.93 Å
Volume 44.0 Å³ per formula unit, formation energy -13 kcal/mol